Mixtures of solids and their lowest-energy products at 0 K (computed, machine-learned potential)

2 PbS + B2S3 → Pb2B2S5
Formation energies (kJ/mol): PbS -95.5; B2S3 -276.8; Pb2B2S5 -479.6.
ΔE = 1×(-479.6) − 2×(-95.5) − 1×(-276.8) ≈ -12 ± 20 kJ/mol

Be3N2 + BN: no products of lower energy found

2 ScI3 + 3 Ba → 2 Sc + 3 BaI2
Formation energies (kJ/mol): ScI3 -501; Ba 0; Sc 0; BaI2 -610.
ΔE = 2×(0) + 3×(-610) − 2×(-501) − 3×(0) = -828 ± 20 kJ/mol

InI3 + Y → In + YI3
Formation energies (kJ/mol): InI3 -223.8; Y 0.0; In 0.0; YI3 -631.4.
ΔE = 1×(0.0) + 1×(-631.4) − 1×(-223.8) − 1×(0.0) ≈ -408 ± 10 kJ/mol